Crystal structures (computed, from a machine-learned potential, ±5 kJ/mol per atom)

KGeN
Space group P6_3mc (No. 186), 6 atoms in the conventional cell
Cell: a = 3.148 Å, c = 11.567 Å
K ×2 at 0.6667 0.3333 0.7567; neighbours 3 N at 2.71 Å
Ge ×2 at 0.0000 0.0000 0.5049; neighbours 3 N at 2.03 Å
N ×2 at 0.3333 0.6667 0.5830; neighbours 3 Ge at 2.03 Å, 3 K at 2.71 Å
Volume 49.6 Å³ per formula unit, formation energy -19 kJ/mol

CsCuGaF6
Space group Imma (No. 74), 36 atoms in the conventional cell
Cell: a = 7.023 Å, b = 7.349 Å, c = 10.394 Å
Cs ×4 at 0.5000 0.2500 0.6227; neighbours 18 F at 3.07–3.73 Å
Ga ×4 at 0.0000 0.0000 0.5000; neighbours 6 F at 1.86–1.92 Å
Cu ×4 at 0.2500 0.2500 0.2500; neighbours 6 F at 1.89–2.07 Å
F ×4 at 0.0000 0.2500 0.5544; neighbours 2 Ga at 1.92 Å, 3 Cs at 3.36–3.58 Å
F ×4 at 0.5000 0.7500 0.6840; neighbours 2 Cu at 1.89 Å, 3 Cs at 3.19–3.73 Å
F ×16 at 0.8105 0.4562 0.3791; neighbours 1 Ga at 1.86 Å, 1 Cu at 2.07 Å, 3 Cs at 3.07–3.68 Å
Volume 134.1 Å³ per formula unit, formation energy -2335 kJ/mol

CsYMo2O8
Space group P2/c (No. 13), 24 atoms in the conventional cell
Cell: a = 9.420 Å, b = 5.035 Å, c = 7.920 Å, β = 92.07 °
Cs ×2 at 0.5000 0.9613 0.7500; neighbours 10 O at 3.07–3.65 Å
Y ×2 at 0.0000 0.0008 0.7500; neighbours 8 O at 2.29–2.43 Å
Mo ×4 at 0.8052 0.5238 0.9914; neighbours 5 O at 1.71–2.67 Å
O ×4 at 0.6390 0.3844 0.9821; neighbours 1 Mo at 1.71 Å, 3 Cs at 3.07–3.65 Å
O ×4 at 0.8114 0.7387 0.8140; neighbours 1 Mo at 1.78 Å, 1 Y at 2.29 Å, 1 Cs at 3.16 Å
O ×4 at 0.8097 0.7410 0.1680; neighbours 1 Mo at 1.77 Å, 1 Y at 2.29 Å, 1 Cs at 3.36 Å
O ×4 at 0.9372 0.7477 0.4970; neighbours 2 Mo at 1.85–2.67 Å, 2 Y at 2.42 Å
Volume 187.7 Å³ per formula unit, formation energy -2998 kJ/mol

Li2Ti3O6
Space group C2/m (No. 12), 22 atoms in the conventional cell
Cell: a = 5.105 Å, b = 8.758 Å, c = 5.127 Å, β = 108.37 °
Li ×4 at 0.0000 0.8331 0.5000; neighbours 6 O at 2.11–2.18 Å
Ti ×4 at 0.0000 0.6561 0.0000; neighbours 6 O at 2.01–2.03 Å, 3 Ti at 2.73–2.90 Å
Ti ×2 at 0.0000 0.0000 0.0000; neighbours 6 O at 1.97–2.01 Å, 4 Ti at 2.90 Å
O ×4 at 0.2591 0.5000 0.2345; neighbours 3 Ti at 1.97–2.02 Å, 2 Li at 2.11 Å
O ×8 at 0.7338 0.6703 0.2163; neighbours 3 Ti at 2.01–2.03 Å, 2 Li at 2.15–2.18 Å
Volume 108.8 Å³ per formula unit, formation energy -3113 kJ/mol